# Relaxed crystal structures (computed, ±1.2 kcal/mol per atom)

### Pt5AlP
Space group P4/mmm (No. 123), 7 atoms in the conventional cell
Cell: a = 3.883 Å, c = 6.805 Å
Al ×1 at 0.5000 0.5000 0.0000
P ×1 at 0.0000 0.0000 0.5000
Pt ×4 at 0.0000 0.5000 0.2874
Pt ×1 at 0.0000 0.0000 0.0000
Volume 102.6 Å³ per formula unit, formation energy −94 kcal/mol
Same arrangement of atoms: Pt5InSi, Pt5TlSi, Pt5SiSb, Pt5HgP

### AlPS4
Space group Cc (No. 9), 24 atoms in the conventional cell
Cell: a = 8.027 Å, b = 7.994 Å, c = 8.971 Å, β = 90.12 °
Al ×4 at 0.4995 0.5005 0.4997
P ×4 at 0.7499 0.7500 0.0002
S ×4 at 0.2597 0.5369 0.3734
S ×4 at 0.9626 0.2409 0.6262
S ×4 at 0.7395 0.5359 0.8743
S ×4 at 0.0369 0.2409 0.1259
Volume 143.9 Å³ per formula unit, formation energy −100 kcal/mol

### Sr3Al2P4
Space group C2/c (No. 15), 36 atoms in the conventional cell
Cell: a = 13.102 Å, b = 10.140 Å, c = 6.621 Å, β = 90.89 °
Sr ×8 at 0.6219 0.6305 0.5414
Sr ×4 at 0.5000 0.9014 0.2500
Al ×8 at 0.7048 0.1228 0.4193
P ×8 at 0.3820 0.6767 0.4757
P ×8 at 0.3399 0.9200 0.9228
Volume 219.9 Å³ per formula unit, formation energy −243 kcal/mol